# Q2O3, Q = Gd, Tb, Dy and Ho, space group P-4m2 (No. 115) (computed, ±0.7 kcal/mol per atom)

| compound | a (Å) | c (Å) | volume per formula unit (Å³) | Q–O distance (Å) | energy of formation (kcal/mol) |
| --- | --- | --- | --- | --- | --- |
| Gd2O3 | 3.800 | 5.552 | 80.2 | 2.25 | -413 |
| Tb2O3 | 3.774 | 5.498 | 78.3 | 2.23 | -417 |
| Dy2O3 | 3.756 | 5.476 | 77.3 | 2.22 | -418 |
| Ho2O3 | 3.739 | 5.461 | 76.3 | 2.20 | -420 |


# Q2P4O13, Q = La, Gd, Dy, Ho and Tm, space group C222_1 (No. 20)

compound  a (Å)  b (Å)   c (Å)  volume per formula unit (Å³)  Q–O distance (Å)  energy of formation (kcal/mol)
La2P4O13  7.311  17.894  8.840  289.1                         2.36              -1315
Gd2P4O13  7.076  17.454  8.617  266.1                         2.25              -1313
Dy2P4O13  7.034  17.289  8.578  260.8                         2.21              -1322
Ho2P4O13  7.006  17.244  8.551  258.3                         2.20              -1324
Tm2P4O13  6.961  17.146  8.512  254.0                         2.18              -1325


# X2PdSi3, X = Pr, Nd, Tb, Dy, Ho, Er and Tm, space group P6/mmm (No. 191) (±5 kJ/mol per atom)

Pr2PdSi3: a 8.218 Å; c 4.217 Å; X–Si distance 3.16 Å; formation energy -565 kJ/mol. Nd2PdSi3: a 8.197 Å; c 4.182 Å; X–Si distance 3.15 Å; formation energy -563 kJ/mol. Tb2PdSi3: a 8.116 Å; c 4.027 Å; X–Si distance 3.08 Å; formation energy -550 kJ/mol. Dy2PdSi3: a 8.112 Å; c 3.999 Å; X–Si distance 3.07 Å; formation energy -547 kJ/mol. Ho2PdSi3: a 8.096 Å; c 3.975 Å; X–Si distance 3.06 Å; formation energy -545 kJ/mol. Er2PdSi3: a 8.080 Å; c 3.950 Å; X–Si distance 3.05 Å; formation energy -540 kJ/mol. Tm2PdSi3: a 8.072 Å; c 3.931 Å; X–Si distance 3.04 Å; formation energy -525 kJ/mol.


# A2Pt, A = Tb, Dy, Ho, Er, Tm and Lu, space group Pnma (No. 62) (±1.2 kcal/mol per atom)

compound  a (Å)  b (Å)  c (Å)  volume per formula unit (Å³)  formation energy (kcal/mol)
Tb2Pt     7.106  4.730  8.750  73.5                          -62
Dy2Pt     7.072  4.693  8.712  72.3                          -64
Ho2Pt     7.040  4.683  8.666  71.4                          -65
Er2Pt     7.028  4.661  8.639  70.7                          -66
Tm2Pt     7.013  4.632  8.627  70.1                          -66
Lu2Pt     6.931  4.623  8.559  68.6                          -67


# Q2Rh3Al9, Q = Pr, Nd, Sm, Gd, Tb, Dy, Tm and Lu, space group Cmcm (No. 63) (±0.05 eV per atom)

compound   a (Å)   b (Å)  c (Å)  Q–Al distance (Å)  formation energy (eV per formula unit)
Pr2Rh3Al9  13.023  7.630  9.553  3.07               -11.87
Nd2Rh3Al9  13.002  7.616  9.532  3.06               -11.91
Sm2Rh3Al9  12.962  7.585  9.494  3.04               -11.99
Gd2Rh3Al9  12.937  7.573  9.462  3.03               -12.01
Tb2Rh3Al9  12.919  7.556  9.429  3.03               -12.10
Dy2Rh3Al9  12.906  7.544  9.412  3.02               -12.11
Tm2Rh3Al9  12.870  7.521  9.369  3.00               -11.95
Lu2Rh3Al9  12.835  7.509  9.330  2.99               -11.79


# J2Rh3Ga9, J = Eu, Dy, Ho, Er and Lu, space group Cmcm (No. 63) (±5 kJ/mol per atom)

- Eu2Rh3Ga9: a 12.921 Å, b 7.560 Å, c 9.698 Å, volume per formula unit 236.8 Å³, formation energy -940 kJ/mol
- Dy2Rh3Ga9: a 12.877 Å, b 7.481 Å, c 9.433 Å, volume per formula unit 227.2 Å³, formation energy -1096 kJ/mol
- Ho2Rh3Ga9: a 12.867 Å, b 7.472 Å, c 9.418 Å, volume per formula unit 226.4 Å³, formation energy -1093 kJ/mol
- Er2Rh3Ga9: a 12.850 Å, b 7.461 Å, c 9.407 Å, volume per formula unit 225.5 Å³, formation energy -1084 kJ/mol
- Lu2Rh3Ga9: a 12.809 Å, b 7.438 Å, c 9.372 Å, volume per formula unit 223.2 Å³, formation energy -1038 kJ/mol